## V2FeTe4 polymorphs (calculated, ±5 kJ/mol)

a) Cm, 157.2 Å³ per formula unit, energy above the lowest 14.3 kJ/mol
   V: 6 Te at 2.70–2.77 Å, 1 Fe at 3.10 Å, 3 V at 3.19–3.73 Å
   V: 6 Te at 2.65–2.90 Å, 3 V at 3.19–3.73 Å, 2 Fe at 3.20 Å
   Fe: 6 Te at 2.59–3.09 Å, 3 V at 3.10–3.20 Å
   Te: 1 Fe at 2.59 Å, 3 V at 2.67–2.72 Å
   Te: 2 Fe at 2.64 Å, 2 V at 2.65–2.70 Å
   Te: 4 V at 2.77 Å, 1 Fe at 3.09 Å
   Te: 3 V at 2.74–2.90 Å, 2 Fe at 2.82 Å
b) C2/m, 150.2 Å³ per formula unit, energy above the lowest 0.0 kJ/mol
   V: 6 Te at 2.64–2.85 Å, 4 V at 3.12–3.62 Å, 1 Fe at 3.26 Å
   Fe: 6 Te at 2.62–2.73 Å, 2 V at 3.26 Å
   Te: 1 Fe at 2.62 Å, 3 V at 2.64 Å, 1 Te at 3.28 Å
   Te: 2 Fe at 2.73 Å, 3 V at 2.79–2.85 Å

---

## Lowest-energy products of mixtures of solids, 0 K

WTe2 + 4 Cu ⟶ W + 2 Cu2Te   -0.41 ± 0.3 eV
Bi2S3 + PdS: no products of lower energy found
Li2Te + Ba ⟶ 2 Li + BaTe   -0.60 ± 0.15 eV

---

## MoWTe3Se polymorphs (±0.9 kcal/mol)

1) P3m1, 188.5 Å³ per formula unit, relative energy 2.7 kcal/mol
   Te: 0 to 3 W at 2.70 Å, 0 to 3 Mo at 2.70 Å
   Mo: 0 to 6 Te at 2.70 Å, 0 to 6 Mo at 3.45 Å, 0 to 6 Se at 2.56 Å
   W: 6 Te at 2.70 Å, 6 W at 3.45 Å
   Se: 3 Mo at 2.56 Å

2) P3m1, 192.2 Å³ per formula unit, relative energy 2.6 kcal/mol
   Te: 0 to 3 Mo at 2.70 Å, 0 to 3 W at 2.70 Å
   Mo: 0 to 6 Se at 2.56 Å, 0 to 6 Te at 2.70 Å, 0 to 6 Mo at 3.45 Å
   W: 6 Te at 2.70 Å, 6 W at 3.45 Å
   Se: 3 Mo at 2.56 Å

3) P3m1, 192.5 Å³ per formula unit, relative energy 0.0 kcal/mol
   Te: 0 to 3 Mo at 2.70 Å, 0 to 3 W at 2.71 Å
   Mo: 6 Te at 2.70 Å, 6 Mo at 3.45 Å
   W: 0 to 6 Te at 2.71 Å, 0 to 6 W at 3.45 Å, 0 to 6 Se at 2.56 Å
   Se: 3 W at 2.56 Å

4) P3m1, 192.0 Å³ per formula unit, relative energy 2.6 kcal/mol
   Te: 0 to 3 W at 2.70 Å, 0 to 3 Mo at 2.70 Å
   Mo: 0 to 6 Se at 2.56 Å, 0 to 6 Te at 2.70 Å, 0 to 6 Mo at 3.45 Å
   W: 6 Te at 2.70 Å, 6 W at 3.45 Å
   Se: 3 Mo at 2.56 Å

---

## Lowest-energy products of mixtures of solids, 0 K

WTe2 + Ru -> W + RuTe2   -0.84 ± 0.15 eV
NbF5 + Co: no products of lower energy found
3 CCl4 + 4 Bi -> 3 C + 4 BiCl3   -11.69 ± 0.4 eV
Tm2O3 + Sn: no products of lower energy found
TlBr3 + ThBr4: no products of lower energy found
3 Na2Se + 2 Dy -> 5 Na + DySe + NaDySe2   -0.60 ± 0.4 eV
BaO + Ir: no products of lower energy found
GeF4 + Pt: no products of lower energy found
EuSe + USe3: no products of lower energy found
TiS2 + 2 Tl2S -> Tl4TiS4   -0.39 ± 0.2 eV

---

## Mo3WTe2Se6 polymorphs (±7 meV/atom)

a) P3m1, 344.8 Å³ per formula unit, relative energy 0 meV/atom; a = 3.331 Å, c = 35.879 Å
   Te: 3 Mo at 2.69 Å
   Mo: 0 to 6 Se at 2.53 Å, 0 to 6 Te at 2.69 Å, 0 to 6 Mo at 3.33 Å
   W: 6 Se at 2.54 Å
   Se: 0 to 3 W at 2.54 Å, 0 to 3 Mo at 2.53 Å
b) P3m1, 337.8 Å³ per formula unit, relative energy 1 meV/atom; a = 3.332 Å, c = 35.145 Å
   Te: 3 Mo at 2.68 Å
   Mo: 0 to 6 Te at 2.68 Å, 0 to 6 Mo at 3.33 Å, 0 to 6 Se at 2.53 Å
   W: 6 Se at 2.53 Å
   Se: 0 to 3 Mo at 2.53 Å, 0 to 3 W at 2.53 Å
c) P3m1, 345.9 Å³ per formula unit, relative energy 20 meV/atom; a = 3.334 Å, c = 35.926 Å
   Te: 3 W at 2.69 Å
   Mo: 6 Se at 2.53 Å
   W: 6 Te at 2.69 Å, 6 W at 3.33 Å
   Se: 3 Mo at 2.53 Å
d) P3m1, 338.1 Å³ per formula unit, relative energy 22 meV/atom; a = 3.335 Å, c = 35.110 Å
   Te: 3 W at 2.69 Å
   Mo: 6 Se at 2.53 Å
   W: 6 Te at 2.69 Å, 6 W at 3.33 Å
   Se: 3 Mo at 2.53 Å
e) P3m1, 338.3 Å³ per formula unit, relative energy 2 meV/atom; a = 3.331 Å, c = 35.203 Å
   Te: 3 Mo at 2.68 Å
   Mo: 0 to 6 Se at 2.53 Å, 0 to 6 Te at 2.68 Å, 0 to 6 Mo at 3.33 Å
   W: 6 Se at 2.54 Å
   Se: 0 to 3 W at 2.54 Å, 0 to 3 Mo at 2.53 Å
f) P3m1, 345.4 Å³ per formula unit, relative energy 1 meV/atom; a = 3.331 Å, c = 35.959 Å
   Te: 3 Mo at 2.68 Å
   Mo: 0 to 6 Se at 2.53 Å, 0 to 6 Te at 2.68 Å, 0 to 6 Mo at 3.33 Å
   W: 6 Se at 2.54 Å
   Se: 0 to 3 Mo at 2.53 Å, 0 to 3 W at 2.54 Å

---

## Average voltages against Li, lowest structures at 0 K (±0.12 V)

WTeO6: step WTeO6 to Li2WTeO6; Li per unit of it 0 to 2; voltage against Li metal 3.90 V.

---

## Mg2WTeO6 polymorphs (±6 kJ/mol)

a) P2_1/m, 132.5 Å³ per formula unit, energy above the lowest 0.0 kJ/mol
   Mg: 5 O at 1.91–2.17 Å
   Te: 2 O at 2.02 Å
   W: 6 O at 1.83–2.16 Å
   O: 1 W at 1.83–2.16 Å, 1 to 2 Mg at 1.91–2.17 Å, 0 to 1 Te at 2.02 Å
b) P1, 151.7 Å³ per formula unit, energy above the lowest 109.1 kJ/mol
   Mg: 5 O at 1.97–2.13 Å
   Te: 2 O at 1.92–1.97 Å
   W: 5 O at 1.78–2.01 Å
   O: 0 to 1 Te at 1.92–1.97 Å, 0 to 1 W at 1.78–2.01 Å, 1 to 2 Mg at 1.97–2.13 Å

---

## Crystal structures (±0.05 eV per atom)

Mo3WTe2S6
Space group P3m1 (No. 156), 12 atoms in the conventional cell
Cell: a = 3.236 Å, c = 34.845 Å
Te ×1; neighbours 3 W at 2.68 Å, 6 Te at 3.24 Å
Te ×1; neighbours 3 W at 2.68 Å, 6 Te at 3.24 Å
Mo ×1; neighbours 6 S at 2.42 Å
Mo ×1; neighbours 6 S at 2.42 Å
Mo ×1; neighbours 6 S at 2.42 Å
W ×1; neighbours 6 Te at 2.68 Å, 6 W at 3.24 Å
S ×1; neighbours 3 Mo at 2.42 Å
S ×1; neighbours 3 Mo at 2.42 Å
S ×1; neighbours 3 Mo at 2.42 Å
S ×1; neighbours 3 Mo at 2.42 Å
S ×1; neighbours 3 Mo at 2.42 Å
S ×1; neighbours 3 Mo at 2.42 Å
Volume 316.1 Å³ per formula unit, formation energy -8.05 eV per formula unit

AgVO3
Space group P-1 (No. 2), 40 atoms in the conventional cell
Cell: a = 5.202 Å, b = 9.115 Å, c = 11.540 Å, α = 106.04 °, β = 95.86 °, γ = 94.63 °
V ×2; neighbours 5 O at 1.66–2.64 Å
V ×2; neighbours 4 O at 1.64–1.85 Å
V ×2; neighbours 6 O at 1.64–2.39 Å
V ×2; neighbours 5 O at 1.62–2.03 Å, 1 V at 2.79 Å
Ag ×2; neighbours 6 O at 2.37–2.49 Å
Ag ×2; neighbours 5 O at 2.33–2.64 Å
Ag ×2; neighbours 4 O at 2.26–2.51 Å
Ag ×2; neighbours 4 O at 2.16–2.48 Å
O ×2; neighbours 2 V at 1.83–1.85 Å, 2 Ag at 2.42–2.51 Å
O ×2; neighbours 1 V at 1.67 Å, 2 Ag at 2.16–2.37 Å
O ×2; neighbours 1 V at 1.66 Å, 2 Ag at 2.18–2.49 Å
O ×2; neighbours 1 V at 1.68 Å, 2 Ag at 2.26–2.42 Å
O ×2; neighbours 2 V at 1.80–1.88 Å, 1 Ag at 2.45 Å
O ×2; neighbours 3 V at 1.66–2.64 Å
O ×2; neighbours 3 V at 1.86–2.25 Å, 1 Ag at 2.35 Å
O ×2; neighbours 1 V at 1.64 Å, 1 Ag at 2.33 Å
O ×2; neighbours 2 V at 1.78–2.03 Å, 2 Ag at 2.44–2.61 Å
O ×2; neighbours 2 V at 1.77–1.92 Å, 2 Ag at 2.45–2.64 Å
O ×2; neighbours 1 V at 1.64 Å, 2 Ag at 2.32–2.49 Å
O ×2; neighbours 1 V at 1.62 Å, 2 Ag at 2.47 Å
Volume 65.0 Å³ per formula unit, formation energy -8.42 eV per formula unit

Li3Cu2O4
Space group C2 (No. 5), 18 atoms in the conventional cell
Cell: a = 4.525 Å, b = 9.429 Å, c = 4.603 Å, β = 105.21 °
Li ×2; neighbours 4 O at 1.93–1.98 Å
Li ×2; neighbours 4 O at 1.96–2.00 Å
Li ×2; neighbours 4 O at 1.85–1.95 Å
Cu ×2; neighbours 4 O at 1.82 Å
Cu ×2; neighbours 4 O at 1.93 Å
O ×4; neighbours 2 Cu at 1.82–1.93 Å, 3 Li at 1.95–2.00 Å
O ×4; neighbours 2 Cu at 1.83–1.93 Å, 3 Li at 1.85–1.96 Å
Volume 94.7 Å³ per formula unit, formation energy -12.96 eV per formula unit

Fe2Nb4N
Space group Fd-3m (No. 227), 112 atoms in the conventional cell
Cell: a = 11.623 Å
Nb ×16; neighbours 6 Fe at 2.51 Å, 6 Nb at 3.01 Å
Nb ×48; neighbours 2 N at 2.17 Å, 4 Fe at 2.77–3.02 Å, 2 Nb at 3.01 Å
Fe ×32; neighbours 9 Nb at 2.51–3.02 Å, 3 Fe at 2.69 Å
N ×16; neighbours 6 Nb at 2.17 Å
Volume 98.1 Å³ per formula unit, formation energy -3.30 eV per formula unit

---

## MgMo3WTe4S4 polymorphs (±8 kJ/mol)

A) P1, 374.9 Å³ per formula unit, energy above the lowest 7.8 kJ/mol; a = 3.332 Å, b = 3.333 Å, c = 39.026 Å, α = 87.6 °, β = 87.6 °, γ = 60.0 °
   Mg: 2 S at 2.65–2.73 Å
   Te: 3 Mo at 2.68 Å
   Mo: 0 to 6 Te at 2.68 Å, 0 to 6 Mo at 3.33 Å, 0 to 6 S at 2.44 Å
   W: 6 S at 2.44 Å
   S: 0 to 3 Mo at 2.44 Å, 0 to 1 Mg at 2.65–2.73 Å, 0 to 3 W at 2.44 Å
B) R3m, 277.9 Å³ per formula unit, energy above the lowest 43.5 kJ/mol; a = 3.319 Å, c = 87.413 Å
   Mg: 2 Te at 3.10–3.14 Å, 6 Mg at 3.32 Å
   Te: 0 to 3 W at 2.69 Å, 0 to 1 Mg at 3.10–3.14 Å, 0 to 3 Mo at 2.68 Å
   Mo: 0 to 6 Te at 2.68 Å, 0 to 6 Mo at 3.32 Å, 0 to 6 S at 2.44 Å
   W: 6 Te at 2.69 Å, 6 W at 3.32 Å
   S: 3 Mo at 2.44 Å
C) P1, 277.6 Å³ per formula unit, energy above the lowest 0.0 kJ/mol; a = 3.313 Å, b = 3.313 Å, c = 29.266 Å, α = 86.8 °, β = 86.8 °, γ = 60.0 °
   Mg: 2 Te at 3.11 Å, 6 Mg at 3.31 Å
   Te: 3 Mo at 2.68 Å, 0 to 1 Mg at 3.11 Å
   Mo: 0 to 6 Te at 2.68 Å, 0 to 6 Mo at 3.31 Å, 0 to 6 S at 2.44 Å
   W: 6 S at 2.44 Å
   S: 0 to 3 Mo at 2.44 Å, 0 to 3 W at 2.44 Å
D) Cm, 373.1 Å³ per formula unit, energy above the lowest 39.1 kJ/mol; a = 5.792 Å, b = 3.344 Å, c = 38.574 Å, β = 93.0 °
   Mg: 2 S at 2.65 Å
   Te: 0 to 3 W at 2.69 Å, 0 to 3 Mo at 2.68 Å
   Mo: 0 to 6 Te at 2.68 Å, 0 to 6 Mo at 3.34 Å, 0 to 6 S at 2.44 Å
   W: 6 Te at 2.69 Å, 6 W at 3.34 Å
   S: 3 Mo at 2.44 Å, 0 to 1 Mg at 2.65 Å

---

## MgMo2WTe2Se2S2 polymorphs (±7 meV/atom)

a) P1, 314.4 Å³ per formula unit, energy above the lowest 18 meV/atom
   Mg: 1 S at 2.64 Å, 1 Se at 2.82 Å
   Te: 3 W at 2.69 Å
   Mo: 0 to 6 Se at 2.53 Å, 0 to 6 S at 2.44 Å
   W: 6 Te at 2.69 Å, 6 W at 3.32 Å
   Se: 3 Mo at 2.53 Å, 0 to 1 Mg at 2.82 Å
   S: 3 Mo at 2.44 Å, 0 to 1 Mg at 2.64 Å

b) P1, 312.0 Å³ per formula unit, energy above the lowest 28 meV/atom
   Mg: 1 S at 2.66 Å, 1 Te at 3.14 Å
   Te: 3 W at 2.69 Å, 0 to 1 Mg at 3.14 Å
   Mo: 0 to 6 Se at 2.53 Å, 0 to 6 S at 2.43 Å
   W: 6 Te at 2.69 Å, 6 W at 3.32 Å
   Se: 3 Mo at 2.53 Å
   S: 3 Mo at 2.43 Å, 0 to 1 Mg at 2.66 Å

c) Cm, 211.6 Å³ per formula unit, energy above the lowest 0 meV/atom
   Mg: 1 S at 2.66 Å, 1 Te at 3.15 Å
   Te: 3 W at 2.69 Å, 0 to 1 Mg at 3.15 Å
   Mo: 0 to 6 S at 2.43 Å, 0 to 6 Se at 2.53 Å
   W: 6 Te at 2.69 Å, 6 W at 3.32 Å
   Se: 3 Mo at 2.53 Å
   S: 3 Mo at 2.43 Å, 0 to 1 Mg at 2.66 Å